## Relaxed crystal structures (calculated, ±0.03 eV per atom)

NaTl2MoF6
Space group Fm-3m (No. 225), 40 atoms in the conventional cell
Cell: a = 8.570 Å
Na ×4 at 0.0000 0.0000 0.0000
Tl ×8 at 0.2500 0.7500 0.7500
Mo ×4 at 0.0000 0.0000 0.5000
F ×24 at 0.0000 0.2616 0.0000
Volume 157.4 Å³ per formula unit, formation energy −23.28 eV per formula unit

Mo5O12F3
Space group P1 (No. 1), 20 atoms in the conventional cell
Cell: a = 5.465 Å, b = 6.611 Å, c = 8.395 Å, α = 76.17 °, β = 71.34 °, γ = 89.29 °
Mo ×1 at 0.0388 0.0155 0.9922
Mo ×1 at 0.6222 0.3834 0.8055
Mo ×1 at 0.1584 0.8030 0.5992
Mo ×1 at 0.7485 0.1884 0.4043
Mo ×1 at 0.3951 0.6057 0.1959
O ×1 at 0.3233 0.1961 0.9011
O ×1 at 0.8242 0.2076 0.8950
O ×1 at 0.8981 0.6027 0.6980
O ×1 at 0.1003 0.8994 0.8012
O ×1 at 0.4951 0.9943 0.5005
O ×1 at 0.9985 0.0003 0.4988
O ×1 at 0.6987 0.2980 0.5975
O ×1 at 0.2987 0.6936 0.4006
O ×1 at 0.5875 0.3922 0.3000
O ×1 at 0.2187 0.8038 0.0987
O ×1 at 0.9002 0.0977 0.1992
O ×1 at 0.5011 0.5003 0.0005
F ×1 at 0.3984 0.5994 0.7005
F ×1 at 0.0899 0.4018 0.2958
F ×1 at 0.7119 0.7965 0.1018
Volume 278.3 Å³ per formula unit, formation energy −41.39 eV per formula unit

Rb5Mo3O3F14
Space group P1 (No. 1), 150 atoms in the conventional cell
Cell: a = 8.055 Å, b = 20.036 Å, c = 20.209 Å, α = 60.38 °, β = 89.50 °, γ = 89.98 °
Rb: neighbours 5 to 12 F at 2.65–3.62 Å, 0 to 3 O at 2.76–3.76 Å
Mo: neighbours 1 O at 1.67 Å, 5 F at 1.93–2.19 Å
O: neighbours 1 Mo at 1.67 Å, 1 to 3 Rb at 2.76–3.76 Å
F: neighbours 0 to 2 Mo at 1.93–2.19 Å, 2 to 4 Rb at 2.65–3.62 Å
Volume 472.5 Å³ per formula unit, formation energy −69.37 eV per formula unit

Rb2MoO2F4
Space group P-1 (No. 2), 18 atoms in the conventional cell
Cell: a = 7.098 Å, b = 7.148 Å, c = 7.323 Å, α = 88.53 °, β = 88.50 °, γ = 64.29 °
Rb ×2 at 0.5011 0.1911 0.7110
Rb ×2 at 0.8008 0.5120 0.7862
Mo ×2 at 0.1966 0.7915 0.7508
O ×2 at 0.3424 0.7297 0.9453
O ×2 at 0.7248 0.3583 0.4407
F ×2 at 0.1640 0.5282 0.8433
F ×2 at 0.0823 0.0860 0.7081
F ×2 at 0.0987 0.1221 0.2106
F ×2 at 0.4476 0.8489 0.6604
Volume 167.3 Å³ per formula unit, formation energy −23.38 eV per formula unit

Rb2MoO4F2
Space group Cmc2_1 (No. 36), 36 atoms in the conventional cell
Cell: a = 5.724 Å, b = 14.560 Å, c = 7.300 Å
Rb ×4 at 0.0000 0.5654 0.7693
Rb ×4 at 0.5000 0.7361 0.7213
Mo ×4 at 0.0000 0.8919 0.7872
O ×8 at 0.7516 0.8927 0.9225
O ×8 at 0.6332 0.6351 0.0417
F ×4 at 0.5000 0.5204 0.7314
F ×4 at 0.0000 0.7532 0.8126
Volume 152.1 Å³ per formula unit, formation energy −18.70 eV per formula unit

Rb2MoO2F4
Space group Ama2 (No. 40), 36 atoms in the conventional cell
Cell: a = 7.037 Å, b = 13.949 Å, c = 5.975 Å
Rb ×4 at 0.7500 0.5475 0.9973
Rb ×4 at 0.7500 0.7275 0.4808
Mo ×4 at 0.7500 0.8849 0.0035
O ×8 at 0.0626 0.6163 0.6866
F ×4 at 0.7500 0.5199 0.4544
F ×8 at 0.9309 0.8782 0.7361
F ×4 at 0.7500 0.7459 0.9670
Volume 146.6 Å³ per formula unit, formation energy −24.39 eV per formula unit

MoSbOF9
Space group P2_1/c (No. 14), 48 atoms in the conventional cell
Cell: a = 7.221 Å, b = 10.340 Å, c = 11.546 Å, β = 126.06 °
Sb ×4 at 0.0967 0.5220 0.3157
Mo ×4 at 0.4879 0.6823 0.8449
O ×4 at 0.2572 0.2508 0.0630
F ×4 at 0.3589 0.7523 0.6695
F ×4 at 0.0194 0.4751 0.8766
F ×4 at 0.1009 0.1547 0.2173
F ×4 at 0.6746 0.1525 0.1458
F ×4 at 0.2184 0.9782 0.0086
F ×4 at 0.4511 0.4770 0.1861
F ×4 at 0.4625 0.6387 0.9875
F ×4 at 0.6961 0.6055 0.6500
F ×4 at 0.8766 0.3928 0.2790
Volume 174.2 Å³ per formula unit, formation energy -28.69 eV per formula unit

SmMoO4F
Space group P2_1/c (No. 14), 28 atoms in the conventional cell
Cell: a = 5.259 Å, b = 12.446 Å, c = 6.749 Å, β = 112.70 °
Sm ×4 at 0.3618 0.0529 0.2013
Mo ×4 at 0.0776 0.3572 0.1305
O ×4 at 0.6972 0.5653 0.9609
O ×4 at 0.8047 0.7273 0.2885
O ×4 at 0.7683 0.3446 0.9135
O ×4 at 0.0079 0.0695 0.8349
F ×4 at 0.4500 0.5987 0.5372
Volume 101.9 Å³ per formula unit, formation energy -20.73 eV per formula unit

TbMoO4F
Space group P2_1/c (No. 14), 28 atoms in the conventional cell
Cell: a = 5.206 Å, b = 12.321 Å, c = 6.665 Å, β = 112.98 °
Tb ×4 at 0.1391 0.5515 0.7992
Mo ×4 at 0.5785 0.1434 0.1303
O ×4 at 0.5061 0.4307 0.8366
O ×4 at 0.2650 0.3449 0.4096
O ×4 at 0.8062 0.0651 0.0382
O ×4 at 0.3052 0.7752 0.2903
F ×4 at 0.0478 0.4011 0.9633
Volume 98.4 Å³ per formula unit, formation energy -20.83 eV per formula unit

MoTe4O5F20
Space group P2_1/c (No. 14), 120 atoms in the conventional cell
Cell: a = 8.805 Å, b = 11.163 Å, c = 19.997 Å, β = 101.38 °
Te ×4 at 0.1906 0.8721 0.9593
Te ×4 at 0.0288 0.5432 0.7625
Te ×4 at 0.6925 0.8641 0.4604
Te ×4 at 0.5276 0.7448 0.2009
Mo ×4 at 0.1772 0.3287 0.6573
O ×4 at 0.0153 0.3412 0.5799
O ×4 at 0.9595 0.5804 0.2963
O ×4 at 0.7247 0.7260 0.2552
O ×4 at 0.7517 0.8104 0.3809
O ×4 at 0.2991 0.4314 0.6409
F ×4 at 0.0843 0.0491 0.3386
F ×4 at 0.6639 0.2363 0.8527
F ×4 at 0.8695 0.4129 0.4612
F ×4 at 0.9736 0.8483 0.1938
F ×4 at 0.4351 0.6957 0.2705
F ×4 at 0.8296 0.5277 0.5690
F ×4 at 0.7422 0.3335 0.6187
F ×4 at 0.5107 0.1389 0.5825
F ×4 at 0.8940 0.6328 0.0058
F ×4 at 0.7823 0.2829 0.0122
F ×4 at 0.6100 0.0967 0.9991
F ×4 at 0.5309 0.5902 0.1718
F ×4 at 0.6329 0.9170 0.5374
F ×4 at 0.0107 0.6700 0.8216
F ×4 at 0.6142 0.7049 0.6303
F ×4 at 0.8254 0.5120 0.7619
F ×4 at 0.6755 0.7902 0.9887
F ×4 at 0.7690 0.0877 0.7302
F ×4 at 0.4803 0.1004 0.7706
F ×4 at 0.7101 0.4815 0.9338
Volume 481.7 Å³ per formula unit, formation energy -58.83 eV per formula unit

TmMoO4F
Space group P2_1/c (No. 14), 28 atoms in the conventional cell
Cell: a = 5.147 Å, b = 12.168 Å, c = 6.570 Å, β = 113.23 °
Tm ×4 at 0.6392 0.0505 0.7995
Mo ×4 at 0.0789 0.8562 0.6305
O ×4 at 0.9973 0.0692 0.1611
O ×4 at 0.3086 0.5641 0.0369
O ×4 at 0.2384 0.3447 0.0943
O ×4 at 0.8049 0.2776 0.2912
F ×4 at 0.4566 0.0986 0.0373
Volume 94.5 Å³ per formula unit, formation energy -20.93 eV per formula unit

YMo2O7F
Space group P2/c (No. 13), 22 atoms in the conventional cell
Cell: a = 4.254 Å, b = 6.551 Å, c = 11.340 Å, β = 90.55 °
Y ×2 at 0.0000 0.7946 0.2500
Mo ×4 at 0.0996 0.3310 0.0940
O ×4 at 0.4992 0.3436 0.0969
O ×4 at 0.0181 0.0784 0.1277
O ×4 at 0.0023 0.6493 0.0659
O ×2 at 0.0000 0.4392 0.2500
F ×2 at 0.5000 0.8040 0.2500
Volume 158.0 Å³ per formula unit, formation energy -29.06 eV per formula unit